# Crystal structures (computed, ±0.05 eV/atom)

### Ba3DyB3O9
Space group P6_3cm (No. 185), 96 atoms in the conventional cell
Cell: a = 9.394 Å, c = 17.587 Å
Ba ×2 at 0.0000 0.0000 0.2204; neighbours 9 O at 2.76–2.90 Å
Ba ×6 at 0.3455 0.0000 0.1314; neighbours 9 O at 2.64–2.92 Å
Ba ×6 at 0.3205 0.0000 0.3690; neighbours 9 O at 2.69–2.88 Å
Ba ×4 at 0.3333 0.6667 0.2743; neighbours 9 O at 2.75–3.00 Å
Dy ×2 at 0.0000 0.0000 0.5029; neighbours 6 O at 2.24 Å
Dy ×4 at 0.3333 0.6667 0.4976; neighbours 6 O at 2.22–2.27 Å
B ×6 at 0.6672 0.0000 0.2495; neighbours 3 O at 1.38 Å
B ×6 at 0.6741 0.0000 0.0772; neighbours 3 O at 1.38 Å
B ×6 at 0.6593 0.0000 0.4191; neighbours 3 O at 1.38 Å
O ×12 at 0.1855 0.3329 0.2500; neighbours 1 B at 1.38 Å, 4 Ba at 2.69–2.76 Å
O ×6 at 0.8053 0.0000 0.4293; neighbours 1 B at 1.38 Å, 1 Dy at 2.24 Å, 2 Ba at 2.83 Å
O ×6 at 0.5198 0.0000 0.2493; neighbours 1 B at 1.38 Å, 4 Ba at 2.64–2.82 Å
O ×12 at 0.3398 0.4868 0.4137; neighbours 1 B at 1.38 Å, 1 Dy at 2.27 Å, 3 Ba at 2.87–3.00 Å
O ×6 at 0.8196 0.0000 0.0869; neighbours 1 B at 1.38 Å, 1 Dy at 2.25 Å, 3 Ba at 2.90–2.92 Å
O ×12 at 0.3258 0.4722 0.0723; neighbours 1 B at 1.38 Å, 1 Dy at 2.22 Å, 2 Ba at 2.87 Å
Volume 224.0 Å³ per formula unit, formation energy -3.268 eV/atom
Same arrangement of atoms: Ba3LuB3O9, Ba3YB3O9, Ba3HoB3O9, Ba3ErB3O9

---

### DyErZn2
Space group Fm-3m (No. 225), 16 atoms in the conventional cell
Cell: a = 7.045 Å
Dy ×4 at 0.0000 0.0000 0.5000; neighbours 8 Zn at 3.05 Å, 6 Er at 3.52 Å
Er ×4 at 0.0000 0.5000 0.5000; neighbours 8 Zn at 3.05 Å, 6 Dy at 3.52 Å
Zn ×8 at 0.2500 0.7500 0.7500; neighbours 4 Dy at 3.05 Å, 4 Er at 3.05 Å
Volume 87.4 Å³ per formula unit, formation energy -0.373 eV/atom
Same arrangement of atoms: AcInTe2, CaPrCd2, HoErAl2, SmAu2Bi

---

### SiO2
Space group P2_1 (No. 4), 36 atoms in the conventional cell
Cell: a = 9.540 Å, b = 9.579 Å, c = 9.545 Å, β = 116.81 °
Si ×2 at 0.1047 0.3650 0.1001; neighbours 4 O at 1.59–1.62 Å
Si ×2 at 0.6013 0.8661 0.6064; neighbours 4 O at 1.60–1.62 Å
Si ×2 at 0.3991 0.4567 0.1003; neighbours 4 O at 1.60–1.62 Å
Si ×2 at 0.5365 0.5743 0.6680; neighbours 4 O at 1.60–1.62 Å
Si ×2 at 0.5374 0.6651 0.9628; neighbours 4 O at 1.59–1.63 Å
Si ×2 at 0.8309 0.5729 0.9617; neighbours 4 O at 1.60–1.62 Å
O ×2 at 0.5299 0.9422 0.7123; neighbours 2 Si at 1.61–1.62 Å
O ×2 at 0.4652 0.2091 0.4356; neighbours 2 Si at 1.61 Å
O ×2 at 0.5428 0.1135 0.2201; neighbours 2 Si at 1.61–1.63 Å
O ×2 at 0.7903 0.8612 0.7110; neighbours 2 Si at 1.62 Å
O ×2 at 0.2102 0.4414 0.0285; neighbours 2 Si at 1.62 Å
O ×2 at 0.4431 0.4489 0.5541; neighbours 2 Si at 1.60 Å
O ×2 at 0.0654 0.2075 0.0336; neighbours 2 Si at 1.61 Å
O ×2 at 0.7172 0.5309 0.7807; neighbours 2 Si at 1.62 Å
O ×2 at 0.5332 0.8333 0.9688; neighbours 2 Si at 1.61 Å
O ×2 at 0.5561 0.1042 0.9481; neighbours 2 Si at 1.59 Å
O ×2 at 0.0560 0.9465 0.9461; neighbours 2 Si at 1.59 Å
O ×2 at 0.2826 0.1116 0.9588; neighbours 2 Si at 1.62 Å
Volume 64.9 Å³ per formula unit, formation energy -3.115 eV/atom

---

### SrHBrO
Space group C2/m (No. 12), 16 atoms in the conventional cell
Cell: a = 10.901 Å, b = 4.265 Å, c = 7.259 Å, β = 106.50 °
Sr ×4 at 0.2003 0.5000 0.7727; neighbours 3 O at 2.46 Å, 4 Br at 3.13–3.23 Å
H ×4 at 0.4429 0.5000 0.1183; neighbours 1 O at 0.96 Å
Br ×4 at 0.1079 0.5000 0.3226; neighbours 4 Sr at 3.13–3.23 Å
O ×4 at 0.3517 0.5000 0.0974; neighbours 1 H at 0.96 Å, 3 Sr at 2.46 Å
Volume 80.9 Å³ per formula unit, formation energy -2.262 eV/atom

---

### BaMgCo2NdO5
Space group Pmm2 (No. 25), 10 atoms in the conventional cell
Cell: a = 3.463 Å, b = 4.151 Å, c = 10.366 Å
Ba ×1 at 0.0000 0.5000 0.5540; neighbours 10 O at 2.71–3.57 Å
Nd ×1 at 0.0000 0.5000 0.9181; neighbours 6 O at 2.26–2.43 Å
Mg ×1 at 0.0000 0.5000 0.2046; neighbours 4 O at 2.15–2.20 Å
Co ×1 at 0.5000 0.0000 0.3499; neighbours 3 O at 1.90–1.99 Å
Co ×1 at 0.5000 0.0000 0.7357; neighbours 5 O at 2.00–2.09 Å
O ×1 at 0.5000 0.5000 0.0819; neighbours 2 Mg at 2.15 Å, 2 Nd at 2.43 Å
O ×1 at 0.5000 0.5000 0.7582; neighbours 2 Co at 2.09 Å, 2 Nd at 2.40 Å, 2 Ba at 2.73 Å
O ×1 at 0.0000 0.0000 0.2737; neighbours 2 Co at 1.90 Å, 2 Mg at 2.20 Å, 2 Ba at 3.57 Å
O ×1 at 0.0000 0.0000 0.8322; neighbours 2 Co at 2.00 Å, 2 Nd at 2.26 Å, 2 Ba at 3.55 Å
O ×1 at 0.5000 0.0000 0.5417; neighbours 2 Co at 1.99–2.01 Å, 4 Ba at 2.71 Å
Volume 149.0 Å³ per formula unit, formation energy -2.188 eV/atom

---

### Dy5Pb3
Space group P6_3/mcm (No. 193), 16 atoms in the conventional cell
Cell: a = 8.941 Å, c = 6.492 Å
Dy ×6 at 0.2391 0.2391 0.7500; neighbours 5 Pb at 3.07–3.53 Å, 10 Dy at 3.70–3.89 Å
Dy ×4 at 0.3333 0.6667 0.0000; neighbours 6 Pb at 3.19 Å, 8 Dy at 3.25–3.84 Å
Pb ×6 at 0.0000 0.3941 0.7500; neighbours 9 Dy at 3.07–3.53 Å
Volume 224.7 Å³ per formula unit, formation energy -0.733 eV/atom
Same arrangement of atoms: Dy5Si3, Th5Bi3, Ho5Sn3, La5Sb3